## Crystal structure (calculated, ±0.05 eV per atom)

### MnTc2Ge
Space group Fm-3m (No. 225), 16 atoms in the conventional cell
Cell: a = 6.001 Å
Mn ×4 at 0.0000 0.5000 0.5000; neighbours 8 Tc at 2.60 Å, 6 Ge at 3.00 Å
Tc ×8 at 0.2500 0.2500 0.2500; neighbours 4 Ge at 2.60 Å, 4 Mn at 2.60 Å, 6 Tc at 3.00 Å
Ge ×4 at 0.0000 0.5000 0.0000; neighbours 8 Tc at 2.60 Å, 6 Mn at 3.00 Å
Volume 54.0 Å³ per formula unit, formation energy -0.88 eV per formula unit
Same arrangement of atoms: ScRh2Zn, Ti2WGa, Nb2ReCu, Sc2RhNi

---

## Crystal structure (±3 kJ/mol per atom)

### Tl2MgMn2O6
Space group R-3 (No. 148), 33 atoms in the conventional cell
Cell: a = 5.454 Å, c = 15.607 Å
Mg ×3 at 0.3333 0.6667 0.1667; neighbours 6 O at 2.08 Å
Mn ×6 at 0.6667 0.3333 0.0082; neighbours 6 O at 2.14–2.26 Å
Tl ×6 at 0.6667 0.3333 0.2063; neighbours 6 O at 2.15–2.53 Å
O ×18 at 0.6604 0.9525 0.2452; neighbours 1 Mg at 2.08 Å, 2 Mn at 2.14–2.26 Å, 2 Tl at 2.15–2.53 Å
Volume 134.0 Å³ per formula unit, formation energy -1763 kJ/mol